# Relaxed crystal structure (calculated, machine-learned potential, ±1.2 kcal/mol per atom)

### ZnMn2H12N4O8
Space group F-43m (No. 216), 108 atoms in the conventional cell
Cell: a = 10.371 Å
Mn ×4 at 0.2500 0.2500 0.2500; neighbours 4 O at 1.62 Å
Mn ×4 at 0.0000 0.0000 0.0000; neighbours 4 O at 1.61 Å
Zn ×4 at 0.7500 0.2500 0.2500; neighbours 4 N at 2.03 Å
H ×48 at 0.5418 0.1536 0.1536; neighbours 1 N at 1.02 Å
N ×16 at 0.6370 0.6370 0.6370; neighbours 3 H at 1.02 Å, 1 Zn at 2.03 Å
O ×16 at 0.3399 0.3399 0.3399; neighbours 1 Mn at 1.62 Å
O ×16 at 0.9102 0.9102 0.9102; neighbours 1 Mn at 1.61 Å
Volume 278.9 Å³ per formula unit, formation energy -447 kcal/mol

---

# Relaxed crystal structures (±0.05 eV/atom)

MnH8Sb2N4S4
Space group C2/c (No. 15), 76 atoms in the conventional cell
Cell: a = 19.427 Å, b = 4.371 Å, c = 11.734 Å, β = 92.84 °
Mn ×4 at 0.5000 0.5000 0.0000
Sb ×8 at 0.8024 0.1284 0.8599
H ×8 at 0.6016 0.0496 0.9911
H ×8 at 0.5986 0.2232 0.8663
H ×8 at 0.5087 0.0624 0.1621
H ×8 at 0.9338 0.7313 0.1799
S ×8 at 0.7939 0.2476 0.6554
S ×8 at 0.9046 0.8256 0.8441
N ×8 at 0.9645 0.6365 0.1208
N ×8 at 0.5690 0.1314 0.9275
Volume 248.8 Å³ per formula unit, formation energy -0.259 eV/atom

---

MnH18TeN6S3
Space group P2_1/c (No. 14), 116 atoms in the conventional cell
Cell: a = 7.256 Å, b = 10.619 Å, c = 17.302 Å, β = 93.60 °
Mn ×4 at 0.1774 0.2659 0.6084
Te ×4 at 0.3356 0.7770 0.6581
H ×4 at 0.4892 0.4190 0.5963
H ×4 at 0.4242 0.4412 0.6832
H ×4 at 0.5408 0.3124 0.6640
H ×4 at 0.0556 0.3437 0.4565
H ×4 at 0.1620 0.4635 0.5028
H ×4 at 0.2820 0.3526 0.4649
H ×4 at 0.9628 0.3893 0.7129
H ×4 at 0.0741 0.4987 0.6705
H ×4 at 0.8837 0.4413 0.6281
H ×4 at 0.1284 0.0712 0.7116
H ×4 at 0.3253 0.1372 0.7400
H ×4 at 0.1288 0.1981 0.7656
H ×4 at 0.8366 0.1549 0.6180
H ×4 at 0.8545 0.1796 0.5247
H ×4 at 0.9574 0.0572 0.5693
H ×4 at 0.3159 0.0427 0.5327
H ×4 at 0.4580 0.1619 0.5234
H ×4 at 0.4589 0.0842 0.6053
S ×4 at 0.3183 0.6260 0.7560
S ×4 at 0.3691 0.6613 0.5454
S ×4 at 0.0342 0.8515 0.6419
N ×4 at 0.4417 0.3732 0.6426
N ×4 at 0.1648 0.3691 0.4929
N ×4 at 0.0009 0.4178 0.6599
N ×4 at 0.1920 0.1558 0.7215
N ×4 at 0.9241 0.1498 0.5742
N ×4 at 0.3754 0.1178 0.5606
Volume 332.6 Å³ per formula unit, formation energy -0.363 eV/atom

---

MnH18Sb2N6Se4
Space group Pna2_1 (No. 33), 124 atoms in the conventional cell
Cell: a = 17.672 Å, b = 12.155 Å, c = 7.256 Å
Mn ×4 at 0.1830 0.0359 0.0853
Sb ×4 at 0.4559 0.1486 0.9203
Sb ×4 at 0.4140 0.0904 0.4202
H ×4 at 0.2756 0.8947 0.3158
H ×4 at 0.2455 0.9996 0.4344
H ×4 at 0.1877 0.8973 0.3876
H ×4 at 0.2092 0.2584 0.0923
H ×4 at 0.2703 0.2048 0.2365
H ×4 at 0.2896 0.2100 0.0162
H ×4 at 0.0843 0.0477 0.3783
H ×4 at 0.1250 0.1677 0.3934
H ×4 at 0.0574 0.1477 0.2440
H ×4 at 0.2538 0.8681 0.9000
H ×4 at 0.2814 0.9821 0.7946
H ×4 at 0.3244 0.9404 0.9787
H ×4 at 0.0737 0.8705 0.1549
H ×4 at 0.0370 0.9708 0.0345
H ×4 at 0.0838 0.8725 0.9321
H ×4 at 0.0867 0.1499 0.8304
H ×4 at 0.1714 0.1453 0.7351
H ×4 at 0.1168 0.0373 0.7333
Se ×4 at 0.5845 0.1022 0.0829
Se ×4 at 0.5273 0.1673 0.6057
Se ×4 at 0.4416 0.3420 0.0356
Se ×4 at 0.3078 0.1765 0.5969
N ×4 at 0.2302 0.9447 0.3347
N ×4 at 0.2473 0.1961 0.1083
N ×4 at 0.1040 0.1121 0.3023
N ×4 at 0.2723 0.9465 0.9198
N ×4 at 0.0833 0.9214 0.0460
N ×4 at 0.1335 0.1022 0.8120
Volume 389.7 Å³ per formula unit, formation energy -0.369 eV/atom

---

MnH18Te4N6
Space group P2_1/c (No. 14), 116 atoms in the conventional cell
Cell: a = 8.805 Å, b = 17.950 Å, c = 12.136 Å, β = 127.79 °
Mn ×4 at 0.2511 0.8440 0.2056
Te ×4 at 0.8352 0.6683 0.1779
Te ×4 at 0.9619 0.5513 0.1054
Te ×4 at 0.3448 0.5362 0.3263
Te ×4 at 0.5661 0.6071 0.2546
H ×4 at 0.0199 0.7216 0.0531
H ×4 at 0.0542 0.7641 0.9509
H ×4 at 0.2182 0.7069 0.0741
H ×4 at 0.4186 0.7759 0.4685
H ×4 at 0.2288 0.7252 0.3515
H ×4 at 0.4285 0.7158 0.3722
H ×4 at 0.6493 0.8338 0.3670
H ×4 at 0.5710 0.7788 0.2358
H ×4 at 0.5888 0.8694 0.2213
H ×4 at 0.2855 0.9511 0.3891
H ×4 at 0.4939 0.9117 0.4681
H ×4 at 0.4244 0.9769 0.3510
H ×4 at 0.0209 0.9251 0.9549
H ×4 at 0.1991 0.9796 0.0749
H ×4 at 0.2299 0.9202 0.9893
H ×4 at 0.8502 0.8748 0.0515
H ×4 at 0.9147 0.8191 0.1786
H ×4 at 0.9526 0.9089 0.2074
N ×4 at 0.1212 0.7473 0.0510
N ×4 at 0.3422 0.7543 0.3707
N ×4 at 0.5515 0.8301 0.2612
N ×4 at 0.3790 0.9310 0.3734
N ×4 at 0.1645 0.9269 0.0348
N ×4 at 0.9566 0.8655 0.1552
Volume 378.9 Å³ per formula unit, formation energy -0.327 eV/atom

---

NaMn3H2P3O12
Space group C2/c (No. 15), 84 atoms in the conventional cell
Cell: a = 12.113 Å, b = 12.352 Å, c = 6.628 Å, β = 114.53 °
Na ×4 at 0.0000 0.9517 0.2500
Mn ×8 at 0.2856 0.3379 0.8684
Mn ×4 at 0.0000 0.2803 0.2500
P ×8 at 0.7124 0.6095 0.6094
P ×4 at 0.0000 0.6820 0.2500
H ×8 at 0.8764 0.4903 0.1874
O ×8 at 0.1492 0.4109 0.3475
O ×8 at 0.3500 0.4989 0.4084
O ×8 at 0.2879 0.3248 0.1978
O ×8 at 0.0376 0.7550 0.4585
O ×8 at 0.8950 0.3909 0.7382
O ×8 at 0.1543 0.8275 0.8924
Volume 225.5 Å³ per formula unit, formation energy -2.337 eV/atom

---

Na3MnH24P3O22
Space group P2_1/c (No. 14), 212 atoms in the conventional cell
Cell: a = 14.633 Å, b = 9.213 Å, c = 20.913 Å, β = 134.19 °
Na ×4 at 0.4332 0.4666 0.7899
Na ×4 at 0.6840 0.1878 0.2971
Na ×4 at 0.1920 0.2649 0.9378
Mn ×4 at 0.9296 0.0436 0.6817
P ×4 at 0.6970 0.2803 0.5903
P ×4 at 0.0019 0.2717 0.5951
P ×4 at 0.7401 0.1602 0.4817
H ×4 at 0.1568 0.5472 0.6716
H ×4 at 0.4262 0.2856 0.1878
H ×4 at 0.7504 0.7691 0.3296
H ×4 at 0.4542 0.3004 0.5258
H ×4 at 0.9419 0.1191 0.3461
H ×4 at 0.4387 0.2371 0.1235
H ×4 at 0.6906 0.5191 0.3930
H ×4 at 0.8993 0.5548 0.5214
H ×4 at 0.1277 0.3007 0.7694
H ×4 at 0.3629 0.4323 0.4788
H ×4 at 0.6391 0.8441 0.2414
H ×4 at 0.1318 0.1823 0.0392
H ×4 at 0.9190 0.1981 0.2689
H ×4 at 0.8442 0.5072 0.6497
H ×4 at 0.2575 0.3858 0.8424
H ×4 at 0.9506 0.5014 0.6470
H ×4 at 0.6514 0.0179 0.1615
H ×4 at 0.9480 0.1275 0.4544
H ×4 at 0.6141 0.1251 0.8580
H ×4 at 0.2238 0.6278 0.7583
H ×4 at 0.1013 0.0222 0.5944
H ×4 at 0.4692 0.3785 0.9435
H ×4 at 0.4159 0.5346 0.9117
H ×4 at 0.5285 0.0253 0.1420
O ×4 at 0.8123 0.1978 0.6725
O ×4 at 0.7830 0.0242 0.5353
O ×4 at 0.8347 0.6289 0.4811
O ×4 at 0.0109 0.4346 0.6048
O ×4 at 0.1750 0.3628 0.8222
O ×4 at 0.7034 0.4401 0.6089
O ×4 at 0.2310 0.6078 0.7164
O ×4 at 0.9236 0.5526 0.6729
O ×4 at 0.8899 0.0830 0.3957
O ×4 at 0.0252 0.1970 0.6700
O ×4 at 0.3881 0.3508 0.5182
O ×4 at 0.9806 0.1403 0.3232
O ×4 at 0.5736 0.2070 0.5479
O ×4 at 0.7067 0.2797 0.5177
O ×4 at 0.6353 0.1550 0.3830
O ×4 at 0.0785 0.2082 0.5776
O ×4 at 0.8561 0.2363 0.5026
O ×4 at 0.4079 0.4371 0.8897
O ×4 at 0.6194 0.0091 0.1896
O ×4 at 0.6113 0.4734 0.3408
O ×4 at 0.4801 0.2947 0.1763
O ×4 at 0.6584 0.7628 0.2793
Volume 505.3 Å³ per formula unit, formation energy -1.578 eV/atom